# Sr3Cr2S2O5 polymorphs (calculated, machine-learned potential, ±8 kJ/mol)

1) Cm, 173.0 Å³ per formula unit, energy above the lowest 0.0 kJ/mol; a = 22.340 Å, b = 3.939 Å, c = 3.996 Å, β = 100.2 °
   Sr: 4 to 12 O at 2.66–2.91 Å, 0 to 5 S at 2.84–3.14 Å
   Cr: 5 O at 1.76–2.24 Å, 1 S at 2.37–2.40 Å
   S: 1 Cr at 2.37–2.40 Å, 5 Sr at 2.84–3.14 Å
   O: 2 Cr at 1.76–2.24 Å, 4 Sr at 2.66–2.91 Å
2) C2/m, 171.0 Å³ per formula unit, energy above the lowest 4.3 kJ/mol; a = 22.386 Å, b = 3.983 Å, c = 3.894 Å, β = 100.0 °
   Sr: 4 to 12 O at 2.64–2.79 Å, 0 to 5 S at 2.85–3.12 Å
   Cr: 5 O at 1.86–1.99 Å, 1 S at 2.40 Å
   S: 1 Cr at 2.40 Å, 5 Sr at 2.85–3.12 Å
   O: 2 Cr at 1.86–1.99 Å, 4 Sr at 2.64–2.79 Å

---

# Sr3Cu3P4O16 polymorphs (±7 meV/atom)

a) P2_1/c, 337.9 Å³ per formula unit, energy above the lowest 1 meV/atom
   Sr: 6 to 9 O at 2.44–2.97 Å
   Cu: 4 to 5 O at 1.91–2.15 Å
   P: 4 O at 1.51–1.57 Å
   O: 1 P at 1.51–1.57 Å, 0 to 2 Cu at 1.91–2.15 Å, 1 to 2 Sr at 2.44–2.97 Å
b) C2/c, 338.4 Å³ per formula unit, energy above the lowest 0 meV/atom
   Sr: 6 to 9 O at 2.45–2.93 Å
   Cu: 4 to 5 O at 1.90–2.19 Å
   P: 4 O at 1.51–1.57 Å
   O: 1 P at 1.51–1.57 Å, 0 to 2 Cu at 1.90–2.19 Å, 1 to 2 Sr at 2.45–2.93 Å